Relaxed crystal structures (computed, from a machine-learned potential, ±6 kJ/mol per atom)

### Na4Fe2C4PO16
Space group P-1 (No. 2), 54 atoms in the conventional cell
Cell: a = 9.585 Å, b = 9.634 Å, c = 9.691 Å, α = 119.70 °, β = 90.60 °, γ = 118.93 °
Na ×2 at 0.4009 0.1276 0.0700; neighbours 8 O at 2.27–2.96 Å
Na ×2 at 0.7337 0.6610 0.0922; neighbours 6 O at 2.25–2.60 Å
Na ×2 at 0.5734 0.1528 0.4435; neighbours 6 O at 2.28–2.74 Å
Na ×2 at 0.0476 0.6067 0.2086; neighbours 6 O at 2.31–2.87 Å
Fe ×1 at 0.0000 0.0000 0.0000; neighbours 6 O at 1.99–2.02 Å
Fe ×1 at 0.0000 0.5000 0.5000; neighbours 6 O at 1.97–2.03 Å
Fe ×1 at 0.5000 0.5000 0.5000; neighbours 6 O at 1.97–2.02 Å
Fe ×1 at 0.0000 0.0000 0.5000; neighbours 6 O at 1.97–2.00 Å
P ×2 at 0.3639 0.7415 0.1330; neighbours 4 O at 1.50–1.56 Å
C ×2 at 0.7792 0.5721 0.3572; neighbours 3 O at 1.28 Å
C ×2 at 0.2161 0.0717 0.2928; neighbours 3 O at 1.27–1.30 Å
C ×2 at 0.1398 0.9192 0.7118; neighbours 3 O at 1.27 Å
C ×2 at 0.7924 0.5824 0.7210; neighbours 3 O at 1.28 Å
O ×2 at 0.6309 0.5351 0.3475; neighbours 1 C at 1.28 Å, 1 Fe at 2.00 Å, 1 Na at 2.92 Å
O ×2 at 0.4351 0.9027 0.1005; neighbours 1 P at 1.56 Å, 3 Na at 2.30–2.74 Å
O ×2 at 0.8158 0.4640 0.3633; neighbours 1 C at 1.28 Å, 1 Fe at 1.97 Å, 1 Na at 2.87 Å
O ×2 at 0.1056 0.9645 0.1474; neighbours 1 C at 1.28 Å, 1 Fe at 1.99 Å, 1 Na at 2.82 Å
O ×2 at 0.1301 0.0303 0.6832; neighbours 1 C at 1.27 Å, 1 Fe at 1.97 Å, 1 Na at 2.25 Å
O ×2 at 0.3655 0.2117 0.3241; neighbours 1 C at 1.30 Å, 1 Fe at 2.02 Å, 2 Na at 2.27–2.71 Å
O ×2 at 0.5027 0.7028 0.0855; neighbours 1 P at 1.56 Å, 3 Na at 2.44–2.61 Å
O ×2 at 0.1912 0.5635 0.0132; neighbours 1 P at 1.51 Å, 3 Na at 2.31–2.36 Å
O ×2 at 0.8508 0.2176 0.4023; neighbours 1 C at 1.28 Å, 1 Fe at 2.00 Å, 1 Na at 2.51 Å
O ×2 at 0.6528 0.4697 0.6014; neighbours 1 C at 1.28 Å, 1 Fe at 1.97 Å, 1 Na at 2.31 Å
O ×2 at 0.1852 0.0366 0.4030; neighbours 1 C at 1.27 Å, 1 Fe at 1.98 Å
O ×2 at 0.3732 0.8237 0.3138; neighbours 1 P at 1.50 Å, 3 Na at 2.28–2.58 Å
O ×2 at 0.1447 0.9502 0.8575; neighbours 1 C at 1.29 Å, 1 Fe at 2.02 Å, 1 Na at 2.35 Å
O ×2 at 0.9104 0.5553 0.6963; neighbours 1 C at 1.28 Å, 1 Fe at 2.03 Å, 1 Na at 2.34 Å
O ×2 at 0.8903 0.7136 0.3517; neighbours 1 C at 1.29 Å, 1 Fe at 2.00 Å, 2 Na at 2.32–2.60 Å
O ×2 at 0.1887 0.2819 0.1342; neighbours 1 C at 1.29 Å, 1 Fe at 2.01 Å, 2 Na at 2.55–2.96 Å
Volume 321.2 Å³ per formula unit, formation energy -4674 kJ/mol

### TiO2
Space group P3 (No. 143), 36 atoms in the conventional cell
Cell: a = 5.920 Å, c = 14.467 Å
Ti ×3 at 0.3101 0.1077 0.1599; neighbours 6 O at 1.75–2.25 Å, 2 Ti at 2.80 Å
Ti ×3 at 0.5457 0.5370 0.4947; neighbours 6 O at 1.81–2.22 Å
Ti ×1 at 0.6667 0.3333 0.3171; neighbours 6 O at 1.82–2.18 Å
Ti ×1 at 0.3333 0.6667 0.6555; neighbours 6 O at 1.83–2.14 Å
Ti ×3 at 0.6576 0.8196 0.8344; neighbours 6 O at 1.86–2.08 Å, 2 Ti at 2.88 Å
Ti ×1 at 0.6667 0.3333 0.9570; neighbours 4 O at 1.82–1.84 Å
O ×3 at 0.6866 0.8675 0.0973; neighbours 2 Ti at 1.75–1.95 Å
O ×1 at 0.0000 0.0000 0.2326; neighbours 3 Ti at 1.93 Å
O ×3 at 0.3706 0.2019 0.4245; neighbours 3 Ti at 1.81–2.18 Å
O ×3 at 0.5184 0.4745 0.2442; neighbours 3 Ti at 1.82–2.25 Å
O ×1 at 0.6667 0.3333 0.0842; neighbours 4 Ti at 1.84–2.15 Å
O ×1 at 0.6667 0.3333 0.5660; neighbours 3 Ti at 1.97 Å
O ×3 at 0.0443 0.5223 0.7621; neighbours 3 Ti at 1.86–2.14 Å
O ×3 at 0.1839 0.8094 0.5825; neighbours 3 Ti at 1.83–2.22 Å
O ×1 at 0.3333 0.6667 0.4352; neighbours 3 Ti at 1.97 Å
O ×1 at 0.3333 0.6667 0.9071; neighbours 3 Ti at 1.97 Å
O ×3 at 0.8291 0.1696 0.9077; neighbours 3 Ti at 1.82–2.08 Å
O ×1 at 0.0000 0.0000 0.7774; neighbours 3 Ti at 1.94 Å
Volume 36.6 Å³ per formula unit, formation energy -891 kJ/mol

### UBiSb
Space group P4/nmm (No. 129), 6 atoms in the conventional cell, origin choice 2
Cell: a = 4.375 Å, c = 8.862 Å
U ×2 at 0.2500 0.2500 0.2905; neighbours 5 Sb at 3.12–3.15 Å, 4 Bi at 3.38 Å, 8 U at 4.38–4.83 Å
Bi ×2 at 0.7500 0.2500 0.0000; neighbours 4 Bi at 3.09 Å, 4 U at 3.38 Å
Sb ×2 at 0.2500 0.2500 0.6421; neighbours 5 U at 3.12–3.15 Å
Volume 84.8 Å³ per formula unit, formation energy -133 kJ/mol

### HfRhSi
Space group Pnma (No. 62), 12 atoms in the conventional cell
Cell: a = 6.466 Å, b = 3.887 Å, c = 7.377 Å
Hf ×4 at 0.5196 0.2500 0.6852; neighbours 6 Si at 2.76–3.56 Å, 6 Rh at 2.89–3.03 Å, 6 Hf at 3.36–3.89 Å
Si ×4 at 0.7739 0.2500 0.3835; neighbours 4 Rh at 2.42–2.48 Å, 6 Hf at 2.76–3.56 Å
Rh ×4 at 0.8513 0.7500 0.5660; neighbours 4 Si at 2.42–2.48 Å, 6 Hf at 2.89–3.03 Å, 2 Rh at 2.90 Å
Volume 46.4 Å³ per formula unit, formation energy -323 kJ/mol


Relaxed crystal structures (±0.7 kcal/mol per atom)

Li2MgCo3O8
Space group C2/m (No. 12), 28 atoms in the conventional cell
Cell: a = 9.828 Å, b = 5.661 Å, c = 5.761 Å, β = 124.85 °
Li ×2 at 0.5000 0.5000 0.5000
Li ×2 at 0.5000 0.0000 0.5000
Mg ×2 at 0.5000 0.5000 0.0000
Co ×4 at 0.7500 0.2500 0.0000
Co ×2 at 0.5000 0.0000 0.0000
O ×4 at 0.7617 0.5000 0.7903
O ×4 at 0.7519 0.0000 0.7951
O ×8 at 0.5201 0.7652 0.7896
Volume 131.5 Å³ per formula unit, formation energy -507 kcal/mol

Na14Zn5Ge3P12O48
Space group P1 (No. 1), 246 atoms in the conventional cell
Cell: a = 8.692 Å, b = 15.049 Å, c = 21.184 Å, α = 89.83 °, β = 89.92 °, γ = 89.71 °
Na: neighbours 6 to 9 O at 2.18–3.04 Å
Zn: neighbours 5 to 6 O at 1.91–2.33 Å
Ge: neighbours 6 O at 1.81–2.03 Å
P: neighbours 4 O at 1.48–1.59 Å
O: neighbours 1 P at 1.48–1.59 Å, 0 to 1 Zn at 1.91–2.33 Å, 0 to 4 Na at 2.18–3.04 Å, 0 to 1 Ge at 1.81–2.03 Å
Volume 923.7 Å³ per formula unit, formation energy -4524 kcal/mol